## Relaxed crystal structures (computed, from a machine-learned potential, ±0.05 eV per atom)

AlH12P2N3O8
Space group P2_1/c (No. 14), 104 atoms in the conventional cell
Cell: a = 8.975 Å, b = 9.952 Å, c = 14.127 Å, β = 128.49 °
Al ×4 at 0.4836 0.4244 0.3480; neighbours 4 O at 1.73 Å
P ×4 at 0.4041 0.6408 0.1621; neighbours 4 O at 1.51–1.56 Å
P ×4 at 0.2142 0.4595 0.4072; neighbours 4 O at 1.51–1.56 Å
H ×4 at 0.3536 0.8458 0.4259; neighbours 1 N at 1.03 Å
H ×4 at 0.1767 0.0226 0.4491; neighbours 1 N at 1.04 Å
H ×4 at 0.9581 0.2344 0.0051; neighbours 1 N at 1.04 Å
H ×4 at 0.2989 0.8074 0.2889; neighbours 1 N at 1.02 Å
H ×4 at 0.0578 0.0554 0.3017; neighbours 1 N at 1.04 Å
H ×4 at 0.5074 0.7603 0.4205; neighbours 1 N at 1.04 Å
H ×4 at 0.9605 0.1033 0.3672; neighbours 1 N at 1.03 Å
H ×4 at 0.1655 0.2483 0.1500; neighbours 1 N at 1.02 Å
H ×4 at 0.1551 0.1826 0.4058; neighbours 1 N at 1.04 Å
H ×4 at 0.0500 0.1032 0.1053; neighbours 1 N at 1.04 Å
H ×4 at 0.4652 0.9234 0.3828; neighbours 1 N at 1.03 Å
H ×4 at 0.1614 0.1634 0.0494; neighbours 1 N at 1.03 Å
N ×4 at 0.0815 0.1873 0.0768; neighbours 4 H at 1.02–1.04 Å
N ×4 at 0.4028 0.8335 0.3772; neighbours 4 H at 1.02 Å
N ×4 at 0.0865 0.0905 0.3807; neighbours 4 H at 1.03 Å
O ×4 at 0.2727 0.4619 0.3243; neighbours 1 P at 1.55 Å, 1 Al at 1.74 Å
O ×4 at 0.4866 0.0392 0.2313; neighbours 1 P at 1.55 Å, 1 Al at 1.73 Å
O ×4 at 0.2773 0.3290 0.4781; neighbours 1 P at 1.52 Å
O ×4 at 0.0027 0.4846 0.3304; neighbours 1 P at 1.51 Å
O ×4 at 0.4566 0.2628 0.2913; neighbours 1 P at 1.56 Å, 1 Al at 1.75 Å
O ×4 at 0.6243 0.0765 0.4454; neighbours 1 P at 1.52 Å
O ×4 at 0.7783 0.1869 0.3634; neighbours 1 P at 1.51 Å
O ×4 at 0.3218 0.9222 0.9987; neighbours 1 P at 1.56 Å, 1 Al at 1.74 Å
Volume 246.9 Å³ per formula unit, formation energy -37.38 eV per formula unit

---

Hf10Mo3Si
Space group P6_3/mmc (No. 194), 28 atoms in the conventional cell
Cell: a = 8.675 Å, c = 8.702 Å
Hf ×12 at 0.7995 0.5989 0.9545; neighbours 1 Si at 2.67 Å, 3 Mo at 2.88–3.17 Å, 10 Hf at 3.04–3.56 Å
Hf ×6 at 0.4617 0.9234 0.7500; neighbours 2 Mo at 2.86 Å, 1 Si at 3.08 Å, 10 Hf at 3.23–3.34 Å
Hf ×2 at 0.0000 0.0000 0.0000; neighbours 6 Mo at 2.78 Å, 8 Hf at 3.04–4.35 Å
Si ×2 at 0.6667 0.3333 0.7500; neighbours 9 Hf at 2.67–3.08 Å
Mo ×6 at 0.1147 0.2295 0.7500; neighbours 10 Hf at 2.78–3.17 Å, 2 Mo at 2.99 Å
Volume 283.5 Å³ per formula unit, formation energy -2.47 eV per formula unit

---

CrH12SiO6F6
Space group P-1 (No. 2), 26 atoms in the conventional cell
Cell: a = 6.297 Å, b = 6.313 Å, c = 6.347 Å, α = 97.58 °, β = 97.11 °, γ = 94.66 °
Cr ×1 at 0.0000 0.0000 0.0000; neighbours 6 O at 2.07–2.30 Å
Si ×1 at 0.5000 0.5000 0.5000; neighbours 6 F at 1.68 Å
H ×2 at 0.8319 0.3249 0.2193; neighbours 1 O at 0.97 Å
H ×2 at 0.9302 0.5930 0.8057; neighbours 1 O at 0.97 Å
H ×2 at 0.7902 0.9396 0.5999; neighbours 1 O at 0.97 Å
H ×2 at 0.7814 0.1828 0.6909; neighbours 1 O at 0.97 Å
H ×2 at 0.6577 0.7773 0.1861; neighbours 1 O at 0.97 Å
H ×2 at 0.4396 0.1998 0.0473; neighbours 1 O at 0.97 Å
O ×2 at 0.9469 0.3061 0.1318; neighbours 2 H at 0.97 Å, 1 Cr at 2.07 Å
O ×2 at 0.8613 0.0590 0.7030; neighbours 2 H at 0.97 Å, 1 Cr at 2.07 Å
O ×2 at 0.6706 0.8599 0.0698; neighbours 2 H at 0.97 Å, 1 Cr at 2.30 Å
F ×2 at 0.6822 0.6904 0.4482; neighbours 1 Si at 1.69 Å
F ×2 at 0.6817 0.4355 0.6950; neighbours 1 Si at 1.69 Å
F ×2 at 0.5875 0.3191 0.3197; neighbours 1 Si at 1.68 Å
Volume 246.9 Å³ per formula unit, formation energy -46.15 eV per formula unit

---

Sr4MgFe2TiAs2O6
Space group P4mm (No. 99), 16 atoms in the conventional cell
Cell: a = 3.923 Å, c = 16.038 Å
Sr ×1 at 0.5000 0.5000 0.7976; neighbours 4 O at 2.43 Å, 4 As at 3.42 Å
Sr ×1 at 0.0000 0.0000 0.1863; neighbours 4 O at 2.56 Å, 4 As at 3.14 Å
Sr ×1 at 0.5000 0.5000 0.5984; neighbours 9 O at 2.64–2.90 Å
Sr ×1 at 0.0000 0.0000 0.4208; neighbours 9 O at 2.22–2.88 Å
Mg ×1 at 0.0000 0.0000 0.6868; neighbours 5 O at 1.99–2.05 Å
Ti ×1 at 0.5000 0.5000 0.3071; neighbours 5 O at 1.77–1.98 Å, 1 As at 3.42 Å
Fe ×2 at 0.5000 0.0000 0.0073; neighbours 4 As at 2.39–2.40 Å, 4 Fe at 2.77 Å
As ×1 at 0.0000 0.0000 0.9225; neighbours 4 Fe at 2.39 Å, 4 Sr at 3.42 Å
As ×1 at 0.5000 0.5000 0.0940; neighbours 4 Fe at 2.40 Å, 4 Sr at 3.14 Å, 1 Ti at 3.42 Å
O ×2 at 0.5000 0.0000 0.7086; neighbours 2 Mg at 1.99 Å, 4 Sr at 2.43–2.64 Å
O ×2 at 0.0000 0.5000 0.2890; neighbours 2 Ti at 1.98 Å, 4 Sr at 2.56–2.88 Å
O ×1 at 0.0000 0.0000 0.5591; neighbours 1 Mg at 2.05 Å, 5 Sr at 2.22–2.84 Å
O ×1 at 0.5000 0.5000 0.4177; neighbours 1 Ti at 1.77 Å, 5 Sr at 2.77–2.90 Å
Volume 246.8 Å³ per formula unit, formation energy -37.71 eV per formula unit

---

Ge3N4
Space group Fd-3m (No. 227), 56 atoms in the conventional cell, origin choice 2
Cell: a = 8.183 Å
Ge ×16 at 0.0000 0.5000 0.5000; neighbours 6 N at 1.98 Å
Ge ×8 at 0.8750 0.8750 0.3750; neighbours 4 N at 1.89 Å
N ×32 at 0.9919 0.2581 0.4919; neighbours 4 Ge at 1.89–1.98 Å
Volume 68.5 Å³ per formula unit, formation energy -0.53 eV per formula unit
Same arrangement of atoms: Ni3Se4, Zr3S4, Ni3S4, Cr3N4

---

Mg6ZrNi
Space group Amm2 (No. 38), 16 atoms in the conventional cell
Cell: a = 4.833 Å, b = 5.835 Å, c = 11.483 Å
Mg ×4 at 0.5000 0.2466 0.4341; neighbours 1 Ni at 2.82 Å, 8 Mg at 2.88–3.22 Å, 2 Zr at 3.20–3.24 Å
Mg ×4 at 0.0000 0.7491 0.0824; neighbours 7 Mg at 2.90–3.26 Å, 2 Ni at 2.91 Å, 2 Zr at 3.06 Å
Mg ×2 at 0.0000 0.0000 0.3357; neighbours 10 Mg at 2.94–3.26 Å, 2 Zr at 2.97 Å
Mg ×2 at 0.0000 0.5000 0.3007; neighbours 8 Mg at 2.90–3.22 Å, 2 Ni at 3.00 Å
Zr ×2 at 0.5000 0.0000 0.1854; neighbours 2 Ni at 2.95 Å, 10 Mg at 2.97–3.24 Å
Ni ×2 at 0.5000 0.5000 0.1458; neighbours 8 Mg at 2.82–3.00 Å, 2 Zr at 2.95 Å
Volume 161.9 Å³ per formula unit, formation energy 0.71 eV per formula unit